Relaxed crystal structures (computed, machine-learned potential, ±0.7 kcal/mol per atom)

Li3MnVP3O12
Space group P-1 (No. 2), 40 atoms in the conventional cell
Cell: a = 8.211 Å, b = 8.326 Å, c = 8.769 Å, α = 63.59 °, β = 63.25 °, γ = 61.15 °
Li ×2 at 0.0754 0.3429 0.8410; neighbours 4 O at 1.89–2.04 Å
Li ×2 at 0.2139 0.8712 0.9534; neighbours 4 O at 1.98–2.10 Å
Li ×2 at 0.4477 0.7314 0.6357; neighbours 4 O at 1.90–2.18 Å
Mn ×2 at 0.8659 0.8571 0.4327; neighbours 6 O at 2.03–2.27 Å
V ×2 at 0.3473 0.3402 0.9582; neighbours 6 O at 1.82–1.96 Å
P ×2 at 0.7398 0.4643 0.7564; neighbours 4 O at 1.51–1.58 Å
P ×2 at 0.0528 0.7393 0.7657; neighbours 4 O at 1.49–1.57 Å
P ×2 at 0.4635 0.0474 0.7521; neighbours 4 O at 1.50–1.56 Å
O ×2 at 0.7904 0.5051 0.8863; neighbours 1 P at 1.58 Å, 1 V at 1.89 Å, 1 Li at 2.01 Å
O ×2 at 0.8719 0.2566 0.7690; neighbours 1 P at 1.52 Å, 1 Li at 2.10 Å, 1 Mn at 2.18 Å
O ×2 at 0.5230 0.4849 0.8267; neighbours 1 P at 1.55 Å, 1 V at 1.95 Å, 1 Li at 2.01 Å
O ×2 at 0.1858 0.5227 0.8038; neighbours 1 P at 1.57 Å, 1 V at 1.93 Å, 1 Li at 1.94 Å
O ×2 at 0.8628 0.7631 0.9249; neighbours 1 P at 1.55 Å, 1 V at 1.96 Å, 1 Li at 2.04 Å
O ×2 at 0.4993 0.8389 0.8756; neighbours 1 P at 1.55 Å, 1 V at 1.96 Å, 1 Li at 2.04 Å
O ×2 at 0.7633 0.6142 0.5776; neighbours 1 P at 1.51 Å, 1 Li at 2.18 Å, 1 Mn at 2.19 Å
O ×2 at 0.1587 0.8481 0.7672; neighbours 1 P at 1.53 Å, 2 Li at 1.98–2.05 Å, 1 Mn at 2.27 Å
O ×2 at 0.0155 0.7995 0.5938; neighbours 1 P at 1.49 Å, 1 Mn at 2.03 Å
O ×2 at 0.4865 0.1706 0.8276; neighbours 1 P at 1.56 Å, 1 V at 1.82 Å
O ×2 at 0.2497 0.1225 0.7635; neighbours 1 P at 1.52 Å, 2 Li at 1.89–2.07 Å, 1 Mn at 2.22 Å
O ×2 at 0.5998 0.0553 0.5659; neighbours 1 P at 1.50 Å, 1 Li at 1.90 Å, 1 Mn at 2.19 Å
Volume 224.3 Å³ per formula unit, formation energy −1172 kcal/mol

KNaPb8V6O24
Space group P3 (No. 143), 40 atoms in the conventional cell
Cell: a = 10.010 Å, c = 7.331 Å
K ×1 at 0.6667 0.3333 0.4754; neighbours 9 O at 2.71–2.89 Å
Na ×1 at 0.3333 0.6667 0.9989; neighbours 6 O at 2.48–2.56 Å
V ×3 at 0.6046 0.9819 0.7622; neighbours 4 O at 1.69–1.74 Å
V ×3 at 0.3916 0.0092 0.2418; neighbours 4 O at 1.68–1.74 Å
Pb ×3 at 0.0020 0.7520 0.2414; neighbours 6 O at 2.19–2.83 Å
Pb ×3 at 0.0007 0.2532 0.7624; neighbours 6 O at 2.22–2.81 Å
Pb ×1 at 0.6667 0.3333 0.9750; neighbours 6 O at 2.35–2.82 Å
Pb ×1 at 0.3333 0.6667 0.4731; neighbours 6 O at 2.38–2.84 Å
O ×3 at 0.4970 0.4100 0.2175; neighbours 1 V at 1.74 Å, 2 Pb at 2.19–2.82 Å, 1 K at 2.89 Å
O ×3 at 0.4942 0.5923 0.7972; neighbours 1 V at 1.74 Å, 1 Pb at 2.22 Å, 1 Na at 2.56 Å
O ×3 at 0.7211 0.6421 0.4334; neighbours 1 V at 1.68 Å, 2 Pb at 2.59–2.83 Å, 1 K at 2.87 Å
O ×3 at 0.2374 0.3142 0.9288; neighbours 1 V at 1.73 Å, 2 Pb at 2.40–2.45 Å
O ×3 at 0.2780 0.3678 0.5659; neighbours 1 V at 1.69 Å, 3 Pb at 2.60–2.84 Å
O ×3 at 0.7540 0.6746 0.0710; neighbours 1 V at 1.72 Å, 2 Pb at 2.39–2.53 Å
O ×3 at 0.4780 0.2982 0.7588; neighbours 1 V at 1.72 Å, 2 Pb at 2.35–2.70 Å, 1 K at 2.71 Å
O ×3 at 0.5198 0.7097 0.2453; neighbours 1 V at 1.73 Å, 2 Pb at 2.38–2.64 Å, 1 Na at 2.48 Å
Volume 636.1 Å³ per formula unit, formation energy −1828 kcal/mol

LiMg6FeO8
Space group P4/mmm (No. 123), 16 atoms in the conventional cell
Cell: a = 4.165 Å, c = 8.417 Å
Li ×1 at 0.0000 0.0000 0.5000; neighbours 6 O at 2.08–2.27 Å
Mg ×1 at 0.5000 0.5000 0.0000; neighbours 6 O at 2.07 Å
Mg ×1 at 0.5000 0.5000 0.5000; neighbours 6 O at 2.08–2.14 Å
Mg ×4 at 0.5000 0.0000 0.7366; neighbours 6 O at 1.99–2.22 Å
Fe ×1 at 0.0000 0.0000 0.0000; neighbours 6 O at 1.94–2.08 Å
O ×2 at 0.0000 0.0000 0.7692; neighbours 1 Fe at 1.94 Å, 4 Mg at 2.10 Å, 1 Li at 2.27 Å
O ×2 at 0.5000 0.5000 0.7537; neighbours 6 Mg at 2.07–2.14 Å
O ×2 at 0.5000 0.0000 0.0000; neighbours 4 Mg at 2.08–2.22 Å, 2 Fe at 2.08 Å
O ×2 at 0.5000 0.0000 0.5000; neighbours 4 Mg at 1.99–2.08 Å, 2 Li at 2.08 Å
Volume 146.0 Å³ per formula unit, formation energy −1034 kcal/mol

---

Relaxed crystal structures (±3 kJ/mol per atom)

### SrEuFeSbO6
Space group F-43m (No. 216), 40 atoms in the conventional cell
Cell: a = 7.895 Å
Sr ×4 at 0.7500 0.7500 0.7500; neighbours 12 O at 2.79 Å
Eu ×4 at 0.7500 0.7500 0.2500; neighbours 12 O at 2.79 Å
Fe ×4 at 0.0000 0.0000 0.5000; neighbours 6 O at 1.99 Å
Sb ×4 at 0.0000 0.5000 0.5000; neighbours 6 O at 1.96 Å
O ×24 at 0.2521 0.0000 0.5000; neighbours 1 Sb at 1.96 Å, 1 Fe at 1.99 Å, 2 Sr at 2.79 Å, 2 Eu at 2.79 Å
Volume 123.0 Å³ per formula unit, formation energy -2385 kJ/mol

### MgCo3NiO8
Space group Cm (No. 8), 26 atoms in the conventional cell
Cell: a = 9.616 Å, b = 5.567 Å, c = 6.772 Å, β = 134.07 °
Mg ×2 at 0.7413 0.0000 0.4915; neighbours 6 O at 2.09–2.12 Å
Co ×2 at 0.9781 0.5000 0.9674; neighbours 6 O at 1.82–1.90 Å
Co ×4 at 0.7408 0.7468 0.9938; neighbours 6 O at 1.83–1.91 Å
Ni ×2 at 0.5042 0.5000 0.0178; neighbours 6 O at 1.84–1.88 Å
O ×4 at 0.5104 0.2382 0.1979; neighbours 1 Ni at 1.87 Å, 2 Co at 1.90 Å, 1 Mg at 2.12 Å
O ×2 at 0.2606 0.0000 0.1981; neighbours 1 Ni at 1.84 Å, 2 Co at 1.86 Å
O ×2 at 0.7487 0.0000 0.1901; neighbours 3 Co at 1.89 Å, 1 Mg at 2.09 Å
O ×2 at 0.7271 0.5000 0.8019; neighbours 3 Co at 1.82 Å
O ×2 at 0.2357 0.5000 0.7982; neighbours 1 Ni at 1.88 Å, 2 Co at 1.91 Å, 1 Mg at 2.11 Å
O ×4 at 0.9717 0.7660 0.7893; neighbours 1 Ni at 1.88 Å, 2 Co at 1.88–1.91 Å, 1 Mg at 2.11 Å
Volume 130.2 Å³ per formula unit, formation energy -1737 kJ/mol